# Relaxed crystal structures (computed, machine-learned potential, ±0.05 eV per atom)

Au3P
Space group P6_3 (No. 173), 8 atoms in the conventional cell
Cell: a = 5.604 Å, c = 5.097 Å
P ×2 at 0.3333 0.6667 0.6433; neighbours 6 Au at 2.48–2.50 Å
Au ×6 at 0.0838 0.3236 0.2864; neighbours 2 P at 2.48–2.50 Å, 8 Au at 2.82–3.03 Å
Volume 69.4 Å³ per formula unit, formation energy 1.10 eV per formula unit

---

Ca3Bi2Ge3O12
Space group Ia-3d (No. 230), 160 atoms in the conventional cell
Cell: a = 12.920 Å
Ca ×24 at 0.6250 0.0000 0.2500; neighbours 8 O at 2.49–2.55 Å
Ge ×24 at 0.2500 0.6250 0.5000; neighbours 4 O at 1.77 Å
Bi ×16 at 0.7500 0.7500 0.7500; neighbours 6 O at 2.32 Å
O ×96 at 0.5850 0.1894 0.2133; neighbours 1 Ge at 1.77 Å, 1 Bi at 2.32 Å, 2 Ca at 2.49–2.55 Å
Volume 269.6 Å³ per formula unit, formation energy -45.35 eV per formula unit

---

Li2Si2O5
Space group Ccc2 (No. 37), 36 atoms in the conventional cell
Cell: a = 5.782 Å, b = 14.585 Å, c = 4.760 Å
Li ×8 at 0.1520 0.0572 0.5964; neighbours 4 O at 1.92–2.04 Å
Si ×8 at 0.3441 0.1480 0.0940; neighbours 4 O at 1.58–1.65 Å
O ×8 at 0.8311 0.0713 0.4990; neighbours 1 Si at 1.58 Å, 3 Li at 1.92 Å
O ×4 at 0.7500 0.2500 0.5347; neighbours 2 Si at 1.61 Å
O ×8 at 0.9056 0.3626 0.9299; neighbours 2 Si at 1.65 Å, 1 Li at 2.04 Å
Volume 100.3 Å³ per formula unit, formation energy -26.80 eV per formula unit

---

Ag3AsSe3
Space group R3c (No. 161), 42 atoms in the conventional cell
Cell: a = 11.310 Å, c = 8.598 Å
Ag ×18 at 0.2532 0.9519 0.7192; neighbours 4 Se at 2.54–3.27 Å
As ×6 at 0.0000 0.0000 0.5117; neighbours 3 Se at 2.42 Å
Se ×18 at 0.2436 0.4535 0.5382; neighbours 1 As at 2.42 Å, 4 Ag at 2.54–3.27 Å
Volume 158.7 Å³ per formula unit, formation energy -0.95 eV per formula unit

* * *

# Relaxed crystal structure (±5 kJ/mol per atom)

### Er2NiAl4Ge2
Space group I4/mmm (No. 139), 18 atoms in the conventional cell
Cell: a = 4.090 Å, c = 19.176 Å
Er ×4 at 0.0000 0.0000 0.1864; neighbours 5 Ge at 2.87–2.92 Å, 4 Al at 3.06 Å, 1 Ni at 3.57 Å, 8 Er at 3.78–4.09 Å
Al ×8 at 0.0000 0.5000 0.0680; neighbours 2 Ni at 2.43 Å, 5 Al at 2.61–2.89 Å, 2 Ge at 2.75 Å, 2 Er at 3.06 Å
Ni ×2 at 0.0000 0.0000 0.0000; neighbours 8 Al at 2.43 Å, 2 Er at 3.57 Å
Ge ×4 at 0.0000 0.0000 0.3363; neighbours 4 Al at 2.75 Å, 5 Er at 2.87–2.92 Å
Volume 160.4 Å³ per formula unit, formation energy -590 kJ/mol